# Crystal structures (calculated, from a machine-learned potential, ±0.03 eV per atom)

SrCu3Fe4O12
Space group Im-3 (No. 204), 40 atoms in the conventional cell
Cell: a = 7.343 Å
Sr ×2 at 0.5000 0.5000 0.5000; neighbours 12 O at 2.63 Å
Fe ×8 at 0.2500 0.2500 0.7500; neighbours 6 O at 1.98 Å
Cu ×6 at 0.0000 0.5000 0.5000; neighbours 4 O at 1.85 Å
O ×24 at 0.0000 0.6851 0.1719; neighbours 1 Cu at 1.85 Å, 2 Fe at 1.98 Å, 1 Sr at 2.63 Å
Volume 198.0 Å³ per formula unit, formation energy -28.54 eV per formula unit

---

Sr2Cu2Y4Fe2O13
Space group C2/c (No. 15), 92 atoms in the conventional cell
Cell: a = 22.713 Å, b = 5.394 Å, c = 10.677 Å, β = 117.51 °
Sr ×8 at 0.2502 0.9556 0.1346; neighbours 10 O at 2.65–2.88 Å
Y ×8 at 0.0659 0.9551 0.9536; neighbours 7 O at 2.26–2.44 Å
Y ×8 at 0.0660 0.5387 0.6769; neighbours 7 O at 2.24–2.43 Å
Fe ×8 at 0.1561 0.0328 0.7891; neighbours 5 O at 1.84–1.99 Å
Cu ×8 at 0.1468 0.4647 0.0130; neighbours 5 O at 1.96–2.15 Å
O ×8 at 0.1410 0.2032 0.1378; neighbours 1 Fe at 1.96 Å, 1 Cu at 1.99 Å, 2 Y at 2.34–2.38 Å, 2 Sr at 2.83–2.88 Å
O ×8 at 0.1435 0.2926 0.6462; neighbours 1 Cu at 1.96 Å, 1 Fe at 1.99 Å, 2 Y at 2.34–2.40 Å, 2 Sr at 2.82 Å
O ×8 at 0.1441 0.7454 0.8922; neighbours 1 Cu at 1.97 Å, 1 Fe at 1.99 Å, 2 Y at 2.43 Å, 2 Sr at 2.77–2.83 Å
O ×8 at 0.0001 0.2498 0.9727; neighbours 4 Y at 2.24–2.30 Å
O ×4 at 0.5000 0.2471 0.7500; neighbours 4 Y at 2.28 Å
O ×8 at 0.3953 0.2595 0.1493; neighbours 1 Fe at 1.94 Å, 1 Cu at 1.96 Å, 2 Y at 2.29 Å
O ×8 at 0.2468 0.9443 0.3884; neighbours 1 Fe at 1.84 Å, 1 Cu at 2.15 Å, 4 Sr at 2.65–2.77 Å
Volume 290.0 Å³ per formula unit, formation energy -65.12 eV per formula unit

---

Sr6Cu8Y3FeO22
Space group P2/m (No. 10), 40 atoms in the conventional cell
Cell: a = 11.489 Å, b = 3.724 Å, c = 11.925 Å, β = 108.73 °
Sr ×2 at 0.1055 0.5000 0.3244; neighbours 11 O at 2.65–2.99 Å
Sr ×2 at 0.7776 0.5000 0.3250; neighbours 11 O at 2.65–2.99 Å
Sr ×2 at 0.4381 0.5000 0.3146; neighbours 10 O at 2.67–2.87 Å
Y ×1 at 0.0000 0.5000 0.0000; neighbours 8 O at 2.36–2.38 Å
Y ×2 at 0.6671 0.5000 0.0018; neighbours 8 O at 2.35–2.38 Å
Fe ×1 at 0.0000 0.0000 0.5000; neighbours 6 O at 1.84–2.05 Å
Cu ×2 at 0.2159 0.0000 0.1489; neighbours 5 O at 1.88–2.14 Å
Cu ×2 at 0.8831 0.0000 0.1488; neighbours 5 O at 1.88–2.13 Å
Cu ×2 at 0.5500 0.0000 0.1495; neighbours 5 O at 1.88–2.13 Å
Cu ×2 at 0.3375 0.0000 0.4999; neighbours 4 O at 1.82–1.87 Å
O ×2 at 0.0426 0.0000 0.1282; neighbours 2 Cu at 1.93 Å, 2 Y at 2.36 Å, 2 Sr at 2.90 Å
O ×2 at 0.7100 0.0000 0.1294; neighbours 2 Cu at 1.93 Å, 2 Y at 2.35 Å, 2 Sr at 2.89 Å
O ×2 at 0.3756 0.0000 0.1271; neighbours 2 Cu at 1.93 Å, 2 Y at 2.36 Å, 2 Sr at 2.82 Å
O ×2 at 0.2088 0.5000 0.1241; neighbours 2 Cu at 1.88 Å, 2 Y at 2.38 Å, 2 Sr at 2.87–2.99 Å
O ×2 at 0.8753 0.5000 0.1253; neighbours 2 Cu at 1.88 Å, 2 Y at 2.37 Å, 2 Sr at 2.93 Å
O ×2 at 0.5406 0.5000 0.1248; neighbours 2 Cu at 1.88 Å, 2 Y at 2.37 Å, 2 Sr at 2.87–2.99 Å
O ×2 at 0.2815 0.0000 0.3379; neighbours 2 Cu at 1.83–2.14 Å, 4 Sr at 2.67–2.71 Å
O ×2 at 0.9458 0.0000 0.3373; neighbours 1 Fe at 1.84 Å, 1 Cu at 2.13 Å, 4 Sr at 2.65 Å
O ×2 at 0.6104 0.0000 0.3382; neighbours 2 Cu at 1.83–2.13 Å, 4 Sr at 2.67–2.72 Å
O ×1 at 0.0000 0.5000 0.5000; neighbours 2 Fe at 1.86 Å, 4 Sr at 2.73 Å
O ×2 at 0.1788 0.0000 0.4999; neighbours 1 Cu at 1.82 Å, 1 Fe at 2.05 Å, 4 Sr at 2.72 Å
O ×1 at 0.5000 0.0000 0.5000; neighbours 2 Cu at 1.87 Å, 4 Sr at 2.80 Å
Volume 483.2 Å³ per formula unit, formation energy -86.09 eV per formula unit

---

Sr4Cu4Y2Fe2O15
Space group Fmmm (No. 69), 108 atoms in the conventional cell
Cell: a = 7.613 Å, b = 7.672 Å, c = 22.268 Å
Sr ×16 at 0.0000 0.2582 0.4086; neighbours 11 O at 2.56–2.99 Å
Y ×8 at 0.5000 0.7500 0.2500; neighbours 8 O at 2.31–2.48 Å
Fe ×8 at 0.2574 0.0000 0.5000; neighbours 5 O at 1.80–1.92 Å
Cu ×16 at 0.7523 0.0000 0.3236; neighbours 5 O at 1.92–2.18 Å
O ×8 at 0.5000 0.0000 0.3208; neighbours 2 Cu at 1.92 Å, 2 Y at 2.48 Å, 2 Sr at 2.70 Å
O ×8 at 0.0000 0.0000 0.3078; neighbours 2 Cu at 1.92 Å, 2 Y at 2.31 Å, 2 Sr at 2.99 Å
O ×16 at 0.2500 0.7500 0.3144; neighbours 2 Cu at 1.93 Å, 2 Y at 2.38 Å, 2 Sr at 2.83 Å
O ×16 at 0.2111 0.0000 0.4206; neighbours 1 Fe at 1.80 Å, 1 Cu at 2.18 Å, 4 Sr at 2.56–2.89 Å
O ×8 at 0.7500 0.2500 0.5000; neighbours 2 Fe at 1.92 Å, 4 Sr at 2.79 Å
O ×4 at 0.0000 0.0000 0.0000; neighbours 2 Fe at 1.85 Å, 4 Sr at 2.75 Å
Volume 325.2 Å³ per formula unit, formation energy -61.12 eV per formula unit

---

Cu3TmFe4O12
Space group R-3 (No. 148), 60 atoms in the conventional cell
Cell: a = 10.308 Å, c = 6.261 Å
Tm ×3 at 0.0000 0.0000 0.0000; neighbours 12 O at 2.51 Å
Fe ×3 at 0.6667 0.3333 0.8333; neighbours 6 O at 1.87 Å
Fe ×9 at 0.1667 0.8333 0.8333; neighbours 6 O at 1.93–2.01 Å
Cu ×9 at 0.1667 0.8333 0.3333; neighbours 4 O at 1.92 Å
O ×18 at 0.5271 0.3445 0.6557; neighbours 2 Fe at 1.87–2.01 Å, 1 Cu at 1.92 Å, 1 Tm at 2.51 Å
O ×18 at 0.4090 0.1179 0.4178; neighbours 1 Cu at 1.92 Å, 2 Fe at 1.93 Å, 1 Tm at 2.52 Å
Volume 192.0 Å³ per formula unit, formation energy -31.53 eV per formula unit

---

Cu4Fe3VO8
Space group R-3m (No. 166), 48 atoms in the conventional cell
Cell: a = 3.013 Å, c = 68.514 Å
V ×3 at 0.3333 0.6667 0.6667; neighbours 6 O at 2.01 Å
Fe ×6 at 0.0000 0.0000 0.7501; neighbours 6 O at 2.01 Å
Fe ×3 at 0.6667 0.3333 0.8333; neighbours 6 O at 2.02 Å
Cu ×6 at 0.6667 0.3333 0.9583; neighbours 2 O at 1.83–1.84 Å
Cu ×6 at 0.3333 0.6667 0.7917; neighbours 2 O at 1.83 Å
O ×6 at 0.6667 0.3333 0.6814; neighbours 1 Cu at 1.84 Å, 3 V at 2.01 Å
O ×6 at 0.3333 0.6667 0.7649; neighbours 1 Cu at 1.84 Å, 3 Fe at 2.01 Å
O ×6 at 0.0000 0.0000 0.8483; neighbours 1 Cu at 1.83 Å, 3 Fe at 2.02 Å
O ×6 at 0.6667 0.3333 0.9316; neighbours 1 Cu at 1.83 Å, 3 Fe at 2.02 Å
Volume 179.6 Å³ per formula unit, formation energy -23.21 eV per formula unit

---

Cu3Fe2VO6
Space group P-3m1 (No. 164), 12 atoms in the conventional cell
Cell: a = 3.014 Å, c = 17.127 Å
V ×1 at 0.0000 0.0000 0.0000; neighbours 6 O at 2.01 Å
Fe ×2 at 0.6667 0.3333 0.3336; neighbours 6 O at 2.02 Å
Cu ×1 at 0.0000 0.0000 0.5000; neighbours 2 O at 1.83 Å
Cu ×2 at 0.6667 0.3333 0.8333; neighbours 2 O at 1.83–1.84 Å
O ×2 at 0.6667 0.3333 0.7265; neighbours 1 Cu at 1.83 Å, 3 Fe at 2.02 Å
O ×2 at 0.3333 0.6667 0.0590; neighbours 1 Cu at 1.84 Å, 3 V at 2.01 Å
O ×2 at 0.0000 0.0000 0.3929; neighbours 1 Cu at 1.83 Å, 3 Fe at 2.02 Å
Volume 134.7 Å³ per formula unit, formation energy -17.96 eV per formula unit

---

Cu2FeVO4
Space group R-3m (No. 166), 24 atoms in the conventional cell
Cell: a = 3.011 Å, c = 34.274 Å
V ×3 at 0.3333 0.6667 0.1667; neighbours 6 O at 2.01 Å
Fe ×3 at 0.0000 0.0000 0.0000; neighbours 6 O at 2.02 Å
Cu ×6 at 0.0000 0.0000 0.2500; neighbours 2 O at 1.83 Å
O ×6 at 0.6667 0.3333 0.0299; neighbours 1 Cu at 1.83 Å, 3 Fe at 2.02 Å
O ×6 at 0.0000 0.0000 0.1962; neighbours 1 Cu at 1.84 Å, 3 V at 2.01 Å
Volume 89.7 Å³ per formula unit, formation energy -12.70 eV per formula unit